E3Te (P6_3/mmc), E = Sc, Ti, Mn and Ni (calculated, from a machine-learned potential, ±0.03 eV per atom)

| compound | a (Å) | c (Å) | shortest distance from E (Å) | formation energy from the elements (eV per formula unit) |
| --- | --- | --- | --- | --- |
| Sc3Te | 6.292 | 5.092 | 3.12 | -1.76 |
| Ti3Te | 5.797 | 4.794 | 2.83 | -1.27 |
| Mn3Te | 5.772 | 4.666 | 2.75 | 0.28 |
| Ni3Te | 5.282 | 4.298 | 2.56 | -0.19 |


R3V2N4 (Pnna), R = Ca, Sr and Ba (±5 kJ/mol per atom)

Ca3V2N4: a 5.665 Å; b 9.753 Å; c 9.140 Å; volume per formula unit 126.2 Å³; R–N distance 2.39 Å; formation energy -861 kJ/mol. Sr3V2N4: a 5.890 Å; b 10.029 Å; c 9.628 Å; volume per formula unit 142.2 Å³; R–N distance 2.56 Å; formation energy -810 kJ/mol. Ba3V2N4: a 6.151 Å; b 10.254 Å; c 10.114 Å; volume per formula unit 159.5 Å³; R–N distance 2.70 Å; formation energy -790 kJ/mol.


Z3Yb (I4/mmm), Z = La, Pm, Sm, Tb, Dy, Ho, Er and Tm (±0.05 eV per atom)

- La3Yb: a 5.276 Å, c 10.602 Å, shortest distance from Z 3.73 Å, formation energy 0.11 eV per formula unit
- Pm3Yb: a 5.084 Å, c 10.163 Å, shortest distance from Z 3.59 Å, formation energy 0.24 eV per formula unit
- Sm3Yb: a 5.085 Å, c 10.162 Å, shortest distance from Z 3.59 Å, formation energy 0.22 eV per formula unit
- Tb3Yb: a 5.021 Å, c 10.059 Å, shortest distance from Z 3.55 Å, formation energy 0.28 eV per formula unit
- Dy3Yb: a 4.990 Å, c 9.989 Å, shortest distance from Z 3.53 Å, formation energy 0.29 eV per formula unit
- Ho3Yb: a 4.973 Å, c 9.973 Å, shortest distance from Z 3.52 Å, formation energy 0.31 eV per formula unit
- Er3Yb: a 4.964 Å, c 9.948 Å, shortest distance from Z 3.51 Å, formation energy 0.33 eV per formula unit
- Tm3Yb: a 4.956 Å, c 9.933 Å, shortest distance from Z 3.50 Å, formation energy 0.33 eV per formula unit


E4As2O (I4/mmm), E = Ca, Sr and Ba (±0.03 eV/atom)

Ca4As2O: a 4.523 Å; c 15.348 Å; volume per formula unit 157.0 Å³; E–O distance 2.26 Å; formation energy from the elements -1.919 eV/atom. Sr4As2O: a 4.817 Å; c 16.249 Å; volume per formula unit 188.5 Å³; E–O distance 2.41 Å; formation energy from the elements -1.847 eV/atom. Ba4As2O: a 5.118 Å; c 17.185 Å; volume per formula unit 225.0 Å³; E–O distance 2.56 Å; formation energy from the elements -1.765 eV/atom.


G4Bi3 (I-43d), G = La, Nd, Sm, Eu and Tb (±1.2 kcal/mol per atom)

La4Bi3: a 9.746 Å; G–Bi distance 3.25 Å; energy of formation -178 kcal/mol. Nd4Bi3: a 9.491 Å; G–Bi distance 3.18 Å; energy of formation -175 kcal/mol. Sm4Bi3: a 9.651 Å; G–Bi distance 3.23 Å; energy of formation -178 kcal/mol. Eu4Bi3: a 9.864 Å; G–Bi distance 3.30 Å; energy of formation -182 kcal/mol. Tb4Bi3: a 9.273 Å; G–Bi distance 3.12 Å; energy of formation -159 kcal/mol.


Ba4Cu6G2O13 (Fmmm), G = La, Pr, Nd, Eu and Tm (±0.03 eV per atom)

compound,a (Å),b (Å),c (Å),energy of formation (eV per formula unit)
Ba4Cu6La2O13,7.758,7.907,23.649,-52.88
Ba4Cu6Pr2O13,7.715,7.865,23.549,-53.13
Ba4Cu6Nd2O13,7.703,7.853,23.528,-53.23
Ba4Cu6Eu2O13,7.670,7.819,23.487,-51.37
Ba4Cu6Tm2O13,7.612,7.761,23.417,-53.76